# Mixtures of solids and their lowest-energy products at 0 K (computed, from a machine-learned potential)

Tb2Se3 + Cs2Se: no products of lower energy found
TmBr3 + Pd: no products of lower energy found
Al2S3 + 6 K ⟶ 2 Al + 3 K2S   −450 ± 40 kJ/mol
SiTe2 + 2 Mn ⟶ Si + 2 MnTe   −236 ± 18 kJ/mol